## Relaxed crystal structures (computed, from a machine-learned potential, ±0.7 kcal/mol per atom)

Cu3SbS4
Space group I-42m (No. 121), 16 atoms in the conventional cell
Cell: a = 5.357 Å, c = 10.721 Å
Cu ×4 at 0.0000 0.5000 0.7500; neighbours 4 S at 2.30 Å
Cu ×2 at 0.0000 0.0000 0.0000; neighbours 4 S at 2.31 Å
Sb ×2 at 0.5000 0.5000 0.0000; neighbours 4 S at 2.38 Å
S ×8 at 0.2448 0.7552 0.8709; neighbours 3 Cu at 2.30–2.31 Å, 1 Sb at 2.38 Å
Volume 153.8 Å³ per formula unit, formation energy -63 kcal/mol

Cu12Sb4S13
Space group I-43m (No. 217), 58 atoms in the conventional cell
Cell: a = 10.294 Å
Cu ×12 at 0.5000 0.5000 0.2800; neighbours 3 S at 2.25 Å
Cu ×12 at 0.0000 0.5000 0.2500; neighbours 4 S at 2.30 Å
Sb ×8 at 0.2301 0.7699 0.2301; neighbours 3 S at 2.43 Å
S ×24 at 0.6167 0.1360 0.3833; neighbours 3 Cu at 2.25–2.30 Å, 1 Sb at 2.43 Å
S ×2 at 0.0000 0.0000 0.0000; neighbours 6 Cu at 2.27 Å
Volume 545.4 Å³ per formula unit, formation energy -225 kcal/mol

CuSbS2
Space group Pnma (No. 62), 16 atoms in the conventional cell
Cell: a = 5.995 Å, b = 3.772 Å, c = 14.427 Å
Cu ×4 at 0.7542 0.2500 0.3280; neighbours 4 S at 2.30–2.32 Å
Sb ×4 at 0.2240 0.2500 0.9370; neighbours 3 S at 2.43–2.56 Å
S ×4 at 0.6225 0.2500 0.9058; neighbours 2 Cu at 2.32 Å, 1 Sb at 2.43 Å
S ×4 at 0.1286 0.7500 0.8239; neighbours 2 Cu at 2.30 Å, 2 Sb at 2.56 Å
Volume 81.6 Å³ per formula unit, formation energy -32 kcal/mol

Cu3SbS3
Space group P2_1/c (No. 14), 56 atoms in the conventional cell
Cell: a = 7.684 Å, b = 10.171 Å, c = 13.395 Å, β = 90.17 °
Cu ×4 at 0.2770 0.1012 0.0660; neighbours 3 S at 2.27–2.32 Å
Cu ×4 at 0.8006 0.3897 0.1776; neighbours 3 S at 2.25–2.30 Å
Cu ×4 at 0.5597 0.5432 0.8625; neighbours 3 S at 2.26–2.34 Å
Cu ×4 at 0.6623 0.3976 0.7058; neighbours 3 S at 2.26–2.33 Å
Cu ×4 at 0.0709 0.9771 0.9035; neighbours 3 S at 2.27–2.29 Å
Cu ×4 at 0.1557 0.1081 0.5445; neighbours 3 S at 2.25–2.34 Å
Sb ×4 at 0.7109 0.2487 0.4470; neighbours 3 S at 2.45–2.48 Å
Sb ×4 at 0.2127 0.2433 0.2990; neighbours 3 S at 2.44–2.48 Å
S ×4 at 0.4396 0.2617 0.6680; neighbours 3 Cu at 2.26–2.32 Å, 1 Sb at 2.48 Å
S ×4 at 0.3145 0.0659 0.4074; neighbours 3 Cu at 2.25–2.30 Å, 1 Sb at 2.44 Å
S ×4 at 0.8239 0.4316 0.8445; neighbours 3 Cu at 2.26–2.34 Å, 1 Sb at 2.45 Å
S ×4 at 0.0576 0.7535 0.9237; neighbours 3 Cu at 2.25–2.29 Å, 1 Sb at 2.48 Å
S ×4 at 0.3372 0.0779 0.9015; neighbours 3 Cu at 2.27–2.33 Å, 1 Sb at 2.47 Å
S ×4 at 0.1743 0.5732 0.6573; neighbours 3 Cu at 2.25–2.30 Å, 1 Sb at 2.45 Å
Volume 130.9 Å³ per formula unit, formation energy -52 kcal/mol


### Cu3SbS3
Space group I-43m (No. 217), 56 atoms in the conventional cell
Cell: a = 10.022 Å
Cu ×12 at 0.5000 0.5000 0.3192
Cu ×12 at 0.0000 0.5000 0.2500
Sb ×8 at 0.2289 0.7711 0.2289
S ×24 at 0.3557 0.1110 0.1110
Volume 125.8 Å³ per formula unit, formation energy -46 kcal/mol

### Zn2Cu10Sb4S13
Space group I-42m (No. 121), 58 atoms in the conventional cell
Cell: a = 10.365 Å, c = 10.410 Å
Zn ×4 at 0.5000 0.5000 0.7734
Cu ×8 at 0.2562 0.0000 0.0000
Cu ×4 at 0.5000 0.0000 0.2500
Cu ×8 at 0.7794 0.0000 0.5000
Sb ×8 at 0.7314 0.7314 0.2386
S ×2 at 0.5000 0.5000 0.0000
S ×8 at 0.3806 0.3806 0.6326
S ×16 at 0.6376 0.8860 0.3837
Volume 559.2 Å³ per formula unit, formation energy -266 kcal/mol

### CuScS2
Space group P3m1 (No. 156), 4 atoms in the conventional cell
Cell: a = 3.722 Å, c = 6.052 Å
Sc ×1 at 0.0000 0.0000 0.0015
Cu ×1 at 0.3333 0.6667 0.4073
S ×1 at 0.6667 0.3333 0.2530
S ×1 at 0.3333 0.6667 0.7809
Volume 72.6 Å³ per formula unit, formation energy -141 kcal/mol